Crystal structures (calculated, ±0.03 eV/atom)

### Li14V9P16O56
Space group P-1 (No. 2), 95 atoms in the conventional cell
Cell: a = 9.655 Å, b = 10.670 Å, c = 12.355 Å, α = 113.81 °, β = 93.75 °, γ = 109.43 °
Li ×2 at 0.1254 0.1309 0.1018
Li ×2 at 0.9078 0.5205 0.4343
Li ×2 at 0.0616 0.4928 0.1075
Li ×2 at 0.4147 0.0258 0.9340
Li ×2 at 0.5659 0.9930 0.6107
Li ×2 at 0.3808 0.6454 0.1802
Li ×2 at 0.8757 0.1334 0.6791
V ×2 at 0.7004 0.3033 0.0754
V ×1 at 0.5000 0.5000 0.5000
V ×2 at 0.5666 0.5566 0.3029
V ×2 at 0.1955 0.8009 0.5742
V ×2 at 0.9346 0.9444 0.1917
P ×2 at 0.9590 0.2794 0.2217
P ×2 at 0.3608 0.3133 0.0147
P ×2 at 0.4605 0.7795 0.7217
P ×2 at 0.8021 0.6006 0.1304
P ×2 at 0.2285 0.5362 0.3445
P ×2 at 0.8472 0.8014 0.5212
P ×2 at 0.7292 0.0366 0.8483
P ×2 at 0.7048 0.9018 0.3757
O ×2 at 0.6080 0.1826 0.1691
O ×2 at 0.9233 0.3439 0.1399
O ×2 at 0.5712 0.3850 0.3454
O ×2 at 0.1406 0.3579 0.2690
O ×2 at 0.7406 0.5264 0.2097
O ×2 at 0.8302 0.4846 0.0207
O ×2 at 0.6910 0.6811 0.4923
O ×2 at 0.9656 0.7367 0.4927
O ×2 at 0.4051 0.4469 0.1371
O ×2 at 0.3880 0.5571 0.3893
O ×2 at 0.6399 0.8575 0.7713
O ×2 at 0.1095 0.6808 0.6693
O ×2 at 0.1502 0.5802 0.4481
O ×2 at 0.8936 0.9366 0.6426
O ×2 at 0.4225 0.8429 0.6395
O ×2 at 0.8850 0.0505 0.8934
O ×2 at 0.9357 0.7466 0.1967
O ×2 at 0.6633 0.6290 0.0839
O ×2 at 0.2166 0.6038 0.2599
O ×2 at 0.0654 0.8819 0.8447
O ×2 at 0.6481 0.0801 0.9503
O ×2 at 0.8349 0.8624 0.4217
O ×2 at 0.5663 0.7599 0.3079
O ×2 at 0.7169 0.1052 0.7642
O ×2 at 0.5182 0.7473 0.0169
O ×2 at 0.7902 0.8099 0.0091
O ×2 at 0.2299 0.0242 0.7026
O ×2 at 0.3182 0.9790 0.5132
Volume 1068.3 Å³ per formula unit, formation energy -2.541 eV/atom

### Li3V3P4O16
Space group P1 (No. 1), 78 atoms in the conventional cell
Cell: a = 7.910 Å, b = 8.659 Å, c = 12.976 Å, α = 85.66 °, β = 89.72 °, γ = 89.74 °
Li: neighbours 5 O at 1.81–2.27 Å
V: neighbours 5 to 6 O at 1.88–2.20 Å
P: neighbours 4 O at 1.47–1.60 Å
O: neighbours 1 P at 1.47–1.60 Å, 0 to 2 Li at 1.81–2.27 Å, 0 to 2 V at 1.88–2.20 Å
Volume 295.4 Å³ per formula unit, formation energy -2.613 eV/atom

### Li4VP6O18
Space group C2/c (No. 15), 116 atoms in the conventional cell
Cell: a = 12.371 Å, b = 8.095 Å, c = 12.824 Å, β = 95.14 °
Li ×8 at 0.8458 0.1890 0.0693
Li ×8 at 0.2198 0.5897 0.4850
V ×4 at 0.0000 0.3034 0.2500
P ×8 at 0.4200 0.4711 0.3748
P ×8 at 0.2701 0.2939 0.2304
P ×8 at 0.0835 0.6250 0.1211
O ×8 at 0.3461 0.4473 0.2663
O ×8 at 0.3502 0.4803 0.4623
O ×8 at 0.2543 0.2877 0.1149
O ×8 at 0.1591 0.6243 0.0367
O ×8 at 0.1725 0.2939 0.2913
O ×8 at 0.1537 0.6432 0.2316
O ×8 at 0.0173 0.7966 0.1169
O ×8 at 0.0023 0.1067 0.1391
O ×8 at 0.0080 0.4863 0.1310
Volume 319.8 Å³ per formula unit, formation energy -2.524 eV/atom

### LiVP4O13
Space group P1 (No. 1), 38 atoms in the conventional cell
Cell: a = 4.910 Å, b = 7.673 Å, c = 13.369 Å, α = 94.07 °, β = 92.95 °, γ = 97.78 °
Li ×1 at 0.5022 0.5004 0.4995
Li ×1 at 0.0540 0.5979 0.0035
V ×1 at 0.6098 0.0850 0.7544
V ×1 at 0.3981 0.9152 0.2486
P ×1 at 0.8826 0.7444 0.3573
P ×1 at 0.7120 0.6912 0.7155
P ×1 at 0.6159 0.5585 0.1713
P ×1 at 0.3949 0.4416 0.8322
P ×1 at 0.2939 0.3072 0.2824
P ×1 at 0.1272 0.2549 0.6463
P ×1 at 0.0864 0.9007 0.8597
P ×1 at 0.9224 0.0926 0.1378
O ×1 at 0.9009 0.0459 0.8311
O ×1 at 0.0138 0.7610 0.7618
O ×1 at 0.0171 0.8141 0.9504
O ×1 at 0.8225 0.1780 0.6559
O ×1 at 0.6980 0.5501 0.6361
O ×1 at 0.8254 0.5951 0.2661
O ×1 at 0.6261 0.0144 0.1482
O ×1 at 0.8145 0.6746 0.4528
O ×1 at 0.5954 0.3047 0.8206
O ×1 at 0.7571 0.5480 0.0788
O ×1 at 0.5634 0.6254 0.8123
O ×1 at 0.5875 0.8566 0.6907
O ×1 at 0.7110 0.8886 0.3242
O ×1 at 0.2986 0.1092 0.6778
O ×1 at 0.4175 0.1414 0.3092
O ×1 at 0.4523 0.3715 0.1878
O ×1 at 0.2607 0.4592 0.9259
O ×1 at 0.1932 0.3260 0.5510
O ×1 at 0.3822 0.9804 0.8530
O ×1 at 0.4073 0.6898 0.1810
O ×1 at 0.1807 0.4019 0.7388
O ×1 at 0.3049 0.4460 0.3630
O ×1 at 0.0013 0.1659 0.0450
O ×1 at 0.1882 0.8193 0.3482
O ×1 at 0.9957 0.2367 0.2345
O ×1 at 0.1044 0.9457 0.1728
Volume 248.4 Å³ per formula unit, formation energy -2.330 eV/atom

---

### LiVPO5
Space group P-1 (No. 2), 16 atoms in the conventional cell
Cell: a = 5.306 Å, b = 5.935 Å, c = 6.353 Å, α = 105.23 °, β = 103.71 °, γ = 100.91 °
Li ×2; neighbours 4 O at 1.97–2.17 Å
V ×2; neighbours 5 O at 1.64–2.03 Å, 1 V at 2.75 Å
P ×2; neighbours 4 O at 1.50–1.57 Å
O ×2; neighbours 1 P at 1.50 Å, 2 Li at 1.97 Å
O ×2; neighbours 2 V at 1.64–2.03 Å
O ×2; neighbours 1 P at 1.54 Å, 1 V at 1.94 Å, 1 Li at 2.17 Å
O ×2; neighbours 1 P at 1.57 Å, 1 V at 1.93 Å, 1 Li at 2.12 Å
O ×2; neighbours 1 P at 1.54 Å, 1 V at 1.89 Å
Volume 90.3 Å³ per formula unit, formation energy -2.530 eV/atom

---

### Li4V3P8O29
Space group P1 (No. 1), 88 atoms in the conventional cell
Cell: a = 9.481 Å, b = 9.520 Å, c = 14.323 Å, α = 90.01 °, β = 92.44 °, γ = 119.74 °
Li: neighbours 4 O at 1.81–2.40 Å
V: neighbours 6 O at 1.76–1.99 Å
P: neighbours 4 O at 1.46–1.60 Å
O: neighbours 1 to 2 P at 1.46–1.60 Å, 0 to 2 Li at 1.81–2.40 Å, 0 to 1 V at 1.76–1.99 Å
Volume 560.6 Å³ per formula unit, formation energy -2.419 eV/atom

---

### Li2V3P4O14
Space group P-1 (No. 2), 23 atoms in the conventional cell
Cell: a = 5.484 Å, b = 6.893 Å, c = 7.309 Å, α = 74.08 °, β = 82.85 °, γ = 67.12 °
Li ×2; neighbours 4 O at 2.00–2.06 Å
V ×1; neighbours 6 O at 2.18–2.20 Å
V ×2; neighbours 6 O at 2.09–2.33 Å
P ×2; neighbours 4 O at 1.50–1.61 Å
P ×2; neighbours 4 O at 1.50–1.58 Å
O ×2; neighbours 1 P at 1.53 Å, 2 V at 2.18–2.23 Å
O ×2; neighbours 1 P at 1.52 Å, 2 V at 2.09–2.14 Å
O ×2; neighbours 1 P at 1.50 Å, 1 Li at 2.03 Å, 1 V at 2.19 Å
O ×2; neighbours 1 P at 1.50 Å, 1 Li at 2.00 Å, 1 V at 2.20 Å
O ×2; neighbours 2 P at 1.58–1.61 Å
O ×2; neighbours 1 P at 1.52 Å, 1 Li at 2.00 Å, 1 V at 2.17 Å
O ×2; neighbours 1 P at 1.53 Å, 1 Li at 2.06 Å, 2 V at 2.18–2.33 Å
Volume 244.8 Å³ per formula unit, formation energy -2.507 eV/atom

---

### Li3V2P3O12
Space group P2_12_12 (No. 18), 80 atoms in the conventional cell
Cell: a = 8.610 Å, b = 11.969 Å, c = 8.653 Å
Li ×4; neighbours 4 O at 1.91–1.98 Å
Li ×4; neighbours 5 O at 1.96–2.30 Å
Li ×4; neighbours 4 O at 1.86–2.02 Å
V ×4; neighbours 6 O at 1.90–2.05 Å
V ×4; neighbours 6 O at 1.92–2.08 Å
P ×2; neighbours 4 O at 1.51–1.55 Å
P ×4; neighbours 4 O at 1.50–1.55 Å
P ×2; neighbours 4 O at 1.52–1.54 Å
P ×4; neighbours 4 O at 1.51–1.55 Å
O ×4; neighbours 1 P at 1.52 Å, 1 Li at 1.96 Å, 1 V at 2.04 Å
O ×4; neighbours 1 P at 1.52 Å, 1 Li at 1.98 Å, 1 V at 2.04 Å
O ×4; neighbours 1 P at 1.50 Å, 1 V at 1.90 Å
O ×4; neighbours 1 P at 1.52 Å, 1 Li at 1.95 Å, 1 V at 2.02 Å
O ×4; neighbours 1 P at 1.55 Å, 1 Li at 1.92 Å, 1 V at 1.95 Å
O ×4; neighbours 1 P at 1.55 Å, 2 Li at 1.91–2.07 Å, 1 V at 2.05 Å
O ×4; neighbours 1 P at 1.51 Å, 1 V at 1.95 Å
O ×4; neighbours 1 P at 1.54 Å, 2 Li at 1.86–2.10 Å, 1 V at 2.08 Å
O ×4; neighbours 1 P at 1.51 Å, 1 V at 1.92 Å
O ×4; neighbours 1 P at 1.55 Å, 2 Li at 1.99–2.03 Å, 1 V at 2.04 Å
O ×4; neighbours 1 P at 1.54 Å, 1 V at 1.94 Å, 1 Li at 2.02 Å
O ×4; neighbours 1 P at 1.55 Å, 2 Li at 1.91–2.30 Å, 1 V at 2.08 Å
Volume 222.9 Å³ per formula unit, formation energy -2.637 eV/atom

---

### Li3V3P8O29
Space group P1 (No. 1), 86 atoms in the conventional cell
Cell: a = 9.525 Å, b = 9.562 Å, c = 14.343 Å, α = 86.09 °, β = 89.62 °, γ = 60.28 °
Li: neighbours 3 to 5 O at 1.82–2.32 Å
V: neighbours 6 O at 1.70–2.05 Å
P: neighbours 4 O at 1.45–1.65 Å
O: neighbours 1 to 2 P at 1.45–1.65 Å, 0 to 2 Li at 1.82–2.32 Å, 0 to 1 V at 1.70–2.05 Å
Volume 565.7 Å³ per formula unit, formation energy -2.347 eV/atom

---

### Li9V3P8O29
Space group P1 (No. 1), 98 atoms in the conventional cell
Cell: a = 9.723 Å, b = 9.737 Å, c = 13.518 Å, α = 89.85 °, β = 90.00 °, γ = 60.10 °
Li: neighbours 3 to 5 O at 1.82–2.35 Å
V: neighbours 5 to 6 O at 1.89–2.13 Å
P: neighbours 4 O at 1.47–1.61 Å
O: neighbours 1 to 2 P at 1.47–1.61 Å, 0 to 3 Li at 1.82–2.35 Å, 0 to 2 V at 1.89–2.13 Å
Volume 554.7 Å³ per formula unit, formation energy -2.621 eV/atom

---

### Li2VP2O8
Space group P-1 (No. 2), 39 atoms in the conventional cell
Cell: a = 7.290 Å, b = 8.119 Å, c = 8.253 Å, α = 119.41 °, β = 90.05 °, γ = 90.83 °
Li ×2; neighbours 4 O at 1.87–2.18 Å
Li ×2; neighbours 4 O at 1.90–2.20 Å
Li ×2; neighbours 4 O at 1.89–2.43 Å
V ×1; neighbours 6 O at 1.86–1.97 Å
V ×2; neighbours 6 O at 1.77–2.04 Å
P ×2; neighbours 4 O at 1.50–1.57 Å
P ×2; neighbours 4 O at 1.50–1.56 Å
P ×2; neighbours 4 O at 1.50–1.57 Å
O ×2; neighbours 1 P at 1.55 Å, 1 V at 1.94 Å, 1 Li at 2.18 Å
O ×2; neighbours 1 P at 1.50 Å, 2 Li at 1.87–1.97 Å
O ×2; neighbours 1 P at 1.56 Å, 1 V at 1.96 Å, 1 Li at 2.12 Å
O ×2; neighbours 1 P at 1.53 Å, 1 V at 1.87 Å
O ×2; neighbours 1 P at 1.52 Å, 1 V at 1.88 Å
O ×2; neighbours 1 P at 1.50 Å, 2 Li at 1.90–1.97 Å
O ×2; neighbours 1 P at 1.54 Å, 1 Li at 2.03 Å, 1 V at 2.03 Å
O ×2; neighbours 1 P at 1.53 Å, 1 V at 1.97 Å, 1 Li at 2.20 Å
O ×2; neighbours 1 P at 1.54 Å, 1 Li at 2.00 Å, 1 V at 2.04 Å
O ×2; neighbours 1 P at 1.57 Å, 1 V at 1.86 Å, 1 Li at 2.43 Å
O ×2; neighbours 1 P at 1.57 Å, 1 V at 1.77 Å
O ×2; neighbours 1 P at 1.50 Å, 2 Li at 1.89–1.97 Å
Volume 141.8 Å³ per formula unit, formation energy -2.540 eV/atom

---

### Li3V3P8O29
Space group P1 (No. 1), 86 atoms in the conventional cell
Cell: a = 9.396 Å, b = 9.577 Å, c = 14.192 Å, α = 86.43 °, β = 89.69 °, γ = 60.65 °
Li: neighbours 4 O at 1.86–2.37 Å
V: neighbours 6 O at 1.78–1.95 Å
P: neighbours 4 O at 1.46–1.61 Å
O: neighbours 1 to 2 P at 1.46–1.61 Å, 0 to 2 Li at 1.86–2.37 Å, 0 to 1 V at 1.78–1.95 Å
Volume 555.2 Å³ per formula unit, formation energy -2.358 eV/atom